Crystal structures (computed, machine-learned potential, ±5 kJ/mol per atom)

### Na5Nd4Ge4O16F
Space group I-4 (No. 82), 60 atoms in the conventional cell
Cell: a = 11.977 Å, c = 5.650 Å
Na ×2 at 0.5000 0.5000 0.0000; neighbours 8 O at 2.49–3.05 Å, 2 F at 2.83 Å
Na ×8 at 0.9128 0.3956 0.9759; neighbours 5 O at 2.35–2.65 Å
Nd ×8 at 0.8851 0.8180 0.9739; neighbours 7 O at 2.32–2.57 Å, 1 F at 2.58 Å
Ge ×8 at 0.1029 0.7523 0.4890; neighbours 4 O at 1.74–1.77 Å
O ×8 at 0.0464 0.8270 0.7241; neighbours 1 Ge at 1.74 Å, 2 Nd at 2.40–2.46 Å, 1 Na at 2.49 Å
O ×8 at 0.1071 0.6087 0.5396; neighbours 1 Ge at 1.74 Å, 3 Na at 2.35–2.55 Å, 1 Nd at 2.53 Å
O ×8 at 0.0345 0.7843 0.2238; neighbours 1 Ge at 1.75 Å, 2 Nd at 2.32–2.41 Å, 2 Na at 2.65–3.05 Å
O ×8 at 0.7404 0.2951 0.9202; neighbours 1 Ge at 1.77 Å, 1 Na at 2.41 Å, 2 Nd at 2.42–2.57 Å
F ×2 at 0.5000 0.5000 0.5000; neighbours 4 Nd at 2.58 Å, 2 Na at 2.83 Å
Volume 405.2 Å³ per formula unit, formation energy -7948 kJ/mol

---

### BaSbSe2F
Space group P-1 (No. 2), 20 atoms in the conventional cell
Cell: a = 6.177 Å, b = 6.282 Å, c = 13.750 Å, α = 84.95 °, β = 85.01 °, γ = 89.83 °
Ba ×2 at 0.7264 0.4744 0.6093; neighbours 4 F at 2.65 Å, 6 Se at 3.32–4.21 Å
Ba ×2 at 0.7736 0.0159 0.3917; neighbours 4 F at 2.65 Å, 6 Se at 3.32–4.18 Å
Sb ×2 at 0.2704 0.0327 0.1219; neighbours 3 Se at 2.50–2.65 Å
Sb ×2 at 0.7747 0.6235 0.1212; neighbours 3 Se at 2.50–2.65 Å
Se ×2 at 0.6532 0.3757 0.8818; neighbours 2 Sb at 2.61–2.65 Å, 1 Ba at 3.73 Å
Se ×2 at 0.7083 0.9537 0.6978; neighbours 1 Sb at 2.50 Å, 5 Ba at 3.32–4.18 Å
Se ×2 at 0.7910 0.5291 0.3008; neighbours 1 Sb at 2.50 Å, 5 Ba at 3.32–4.21 Å
Se ×2 at 0.1599 0.9662 0.8723; neighbours 2 Sb at 2.62–2.65 Å, 1 Ba at 3.61 Å
F ×2 at 0.0002 0.7465 0.5019; neighbours 4 Ba at 2.65 Å
F ×2 at 0.4999 0.7510 0.5017; neighbours 4 Ba at 2.65 Å
Volume 132.4 Å³ per formula unit, formation energy -925 kJ/mol

---

### EuOF
Space group R-3m (No. 166), 18 atoms in the conventional cell
Cell: a = 3.861 Å, c = 19.212 Å
Eu ×6 at 0.0000 0.0000 0.2418; neighbours 4 O at 2.30 Å, 4 F at 2.46 Å
O ×6 at 0.0000 0.0000 0.1218; neighbours 4 Eu at 2.30 Å
F ×6 at 0.3333 0.6667 0.2968; neighbours 4 Eu at 2.46 Å
Volume 41.3 Å³ per formula unit, formation energy -1115 kJ/mol
Same arrangement of atoms: CeOF, VOF, TbOF, GdOF

---

### CuSmMo2O8
Space group Pbca (No. 61), 96 atoms in the conventional cell
Cell: a = 9.739 Å, b = 14.680 Å, c = 10.291 Å
Sm ×8 at 0.2241 0.3953 0.4667; neighbours 8 O at 2.34–2.47 Å
Cu ×8 at 0.8085 0.6908 0.1799; neighbours 3 O at 1.88–2.11 Å
Mo ×8 at 0.8245 0.1525 0.8955; neighbours 4 O at 1.74–1.80 Å
Mo ×8 at 0.4985 0.4432 0.7226; neighbours 4 O at 1.75–1.82 Å
O ×8 at 0.2591 0.7283 0.4916; neighbours 1 Mo at 1.80 Å, 1 Cu at 1.91 Å, 1 Sm at 2.47 Å
O ×8 at 0.5977 0.6267 0.3833; neighbours 1 Mo at 1.77 Å, 1 Sm at 2.34 Å
O ×8 at 0.3868 0.4947 0.8340; neighbours 1 Mo at 1.75 Å, 1 Sm at 2.37 Å
O ×8 at 0.1132 0.1274 0.1799; neighbours 1 Mo at 1.82 Å, 1 Cu at 1.88 Å, 1 Sm at 2.47 Å
O ×8 at 0.7234 0.9603 0.4229; neighbours 1 Mo at 1.74 Å, 1 Sm at 2.40 Å
O ×8 at 0.7272 0.6816 0.7355; neighbours 1 Mo at 1.77 Å, 1 Cu at 2.11 Å, 1 Sm at 2.42 Å
O ×8 at 0.4976 0.8379 0.4122; neighbours 1 Mo at 1.75 Å, 1 Sm at 2.38 Å
O ×8 at 0.4124 0.0269 0.8643; neighbours 1 Mo at 1.75 Å, 1 Sm at 2.40 Å
Volume 183.9 Å³ per formula unit, formation energy -2616 kJ/mol

---

### LuOsB4
Space group Pbam (No. 55), 24 atoms in the conventional cell
Cell: a = 5.890 Å, b = 11.387 Å, c = 3.517 Å
Lu ×4 at 0.1295 0.6497 0.0000; neighbours 14 B at 2.60–2.74 Å, 4 Os at 2.92–3.09 Å, 5 Lu at 3.52–3.74 Å
B ×4 at 0.4765 0.6928 0.5000; neighbours 3 B at 1.73–1.86 Å, 2 Os at 2.30 Å, 4 Lu at 2.67–2.74 Å
B ×4 at 0.2924 0.8139 0.5000; neighbours 3 B at 1.75–1.86 Å, 2 Os at 2.23 Å, 4 Lu at 2.68–2.74 Å
B ×4 at 0.3649 0.9704 0.5000; neighbours 3 B at 1.72–1.83 Å, 2 Os at 2.31 Å, 4 Lu at 2.70–2.72 Å
B ×4 at 0.3868 0.5477 0.5000; neighbours 3 B at 1.72 Å, 4 Os at 2.37–2.39 Å, 2 Lu at 2.60 Å
Os ×4 at 0.1423 0.9060 0.0000; neighbours 10 B at 2.23–2.39 Å, 3 Os at 2.72–3.52 Å, 4 Lu at 2.92–3.09 Å
Volume 59.0 Å³ per formula unit, formation energy -351 kJ/mol

---

### Li3V3P8O29
Space group P1 (No. 1), 86 atoms in the conventional cell
Cell: a = 9.485 Å, b = 9.522 Å, c = 14.314 Å, α = 83.76 °, β = 85.29 °, γ = 60.50 °
Li: neighbours 4 to 5 O at 1.82–2.44 Å
V: neighbours 6 O at 1.73–2.02 Å
P: neighbours 4 O at 1.44–1.62 Å
O: neighbours 1 to 2 P at 1.44–1.62 Å, 0 to 2 Li at 1.82–2.44 Å, 0 to 1 V at 1.73–2.02 Å
Volume 559.0 Å³ per formula unit, formation energy -9725 kJ/mol

---

### Mg6YMnO8
Space group P4/mmm (No. 123), 16 atoms in the conventional cell
Cell: a = 4.394 Å, c = 8.793 Å
Y ×1 at 0.5000 0.5000 0.5000; neighbours 6 O at 2.20–2.23 Å
Mg ×1 at 0.0000 0.0000 0.0000; neighbours 6 O at 2.18 Å
Mg ×1 at 0.0000 0.0000 0.5000; neighbours 6 O at 2.20–2.21 Å
Mg ×4 at 0.0000 0.5000 0.7645; neighbours 6 O at 2.07–2.33 Å
Mn ×1 at 0.5000 0.5000 0.0000; neighbours 6 O at 2.17–2.20 Å
O ×2 at 0.5000 0.5000 0.7533; neighbours 1 Mn at 2.17 Å, 4 Mg at 2.20 Å, 1 Y at 2.23 Å
O ×2 at 0.0000 0.0000 0.7517; neighbours 6 Mg at 2.18–2.21 Å
O ×2 at 0.0000 0.5000 0.0000; neighbours 4 Mg at 2.07–2.20 Å, 2 Mn at 2.20 Å
O ×2 at 0.0000 0.5000 0.5000; neighbours 2 Y at 2.20 Å, 4 Mg at 2.20–2.33 Å
Volume 169.8 Å³ per formula unit, formation energy -4323 kJ/mol
Same arrangement of atoms: Mg6CoFeO8, Mg6FeHfO8, SrMg6BiO8, Mg6FeVO8

---

### Li6B3SbO9
Space group P2_1/c (No. 14), 76 atoms in the conventional cell
Cell: a = 6.935 Å, b = 16.716 Å, c = 6.791 Å, β = 101.56 °
Li ×4 at 0.9293 0.9889 0.3296; neighbours 4 O at 1.84–1.99 Å
Li ×4 at 0.8602 0.5479 0.3921; neighbours 5 O at 1.86–2.24 Å
Li ×4 at 0.7008 0.4614 0.0588; neighbours 4 O at 1.87–2.21 Å
Li ×4 at 0.7138 0.7058 0.3643; neighbours 5 O at 2.02–2.41 Å
Li ×4 at 0.5742 0.2980 0.1072; neighbours 4 O at 1.91–2.18 Å
Li ×4 at 0.5463 0.9669 0.1719; neighbours 4 O at 1.88–2.09 Å
B ×4 at 0.9213 0.3613 0.3862; neighbours 3 O at 1.34–1.42 Å
B ×4 at 0.7010 0.8820 0.5048; neighbours 3 O at 1.37–1.40 Å
B ×4 at 0.5664 0.1048 0.1690; neighbours 3 O at 1.35–1.39 Å
Sb ×4 at 0.9056 0.1830 0.3343; neighbours 4 O at 2.01–2.44 Å
O ×4 at 0.9904 0.6622 0.4160; neighbours 1 B at 1.42 Å, 1 Sb at 2.01 Å, 2 Li at 2.02–2.11 Å
O ×4 at 0.8510 0.5630 0.0628; neighbours 1 B at 1.38 Å, 4 Li at 1.97–2.24 Å
O ×4 at 0.9220 0.4387 0.3353; neighbours 1 B at 1.34 Å, 4 Li at 1.87–2.21 Å
O ×4 at 0.8514 0.3022 0.2518; neighbours 1 B at 1.37 Å, 1 Li at 1.98 Å, 1 Sb at 2.08 Å
O ×4 at 0.7309 0.6987 0.0551; neighbours 1 B at 1.40 Å, 3 Li at 2.04–2.18 Å
O ×4 at 0.7204 0.0584 0.2658; neighbours 1 B at 1.38 Å, 3 Li at 1.84–2.05 Å, 1 Sb at 2.44 Å
O ×4 at 0.6024 0.1865 0.1719; neighbours 1 B at 1.39 Å, 2 Li at 1.92–2.18 Å, 1 Sb at 2.17 Å
O ×4 at 0.6061 0.5723 0.4238; neighbours 1 B at 1.35 Å, 4 Li at 1.86–2.41 Å
O ×4 at 0.4790 0.4057 0.1024; neighbours 1 B at 1.37 Å, 3 Li at 1.87–1.91 Å
Volume 192.8 Å³ per formula unit, formation energy -4343 kJ/mol